## Relaxed crystal structures (calculated, ±0.03 eV per atom)

MgI2O6
Space group Pbcn (No. 60), 36 atoms in the conventional cell
Cell: a = 14.525 Å, b = 6.803 Å, c = 5.169 Å
Mg ×4 at 0.0000 0.1318 0.7500; neighbours 6 O at 2.04–2.12 Å
I ×8 at 0.8523 0.2837 0.2437; neighbours 3 O at 1.78–1.83 Å
O ×8 at 0.9222 0.1009 0.4137; neighbours 1 I at 1.83 Å, 2 Mg at 2.08–2.12 Å
O ×8 at 0.9201 0.3241 0.9537; neighbours 1 I at 1.81 Å, 1 Mg at 2.04 Å
O ×8 at 0.7387 0.3689 0.6281; neighbours 1 I at 1.78 Å
Volume 127.7 Å³ per formula unit, formation energy -8.99 eV per formula unit

---

Tl4MgMo2O8
Space group P1 (No. 1), 15 atoms in the conventional cell
Cell: a = 5.762 Å, b = 6.083 Å, c = 8.138 Å, α = 88.87 °, β = 75.99 °, γ = 63.29 °
Mg ×1 at 0.6783 0.1693 0.4494; neighbours 5 O at 2.00–2.12 Å
Tl ×1 at 0.4260 0.3075 0.8670; neighbours 5 O at 2.42–3.13 Å
Tl ×1 at 0.6149 0.6914 0.1119; neighbours 6 O at 2.49–3.11 Å
Tl ×1 at 0.2663 0.8526 0.5489; neighbours 5 O at 2.64–2.89 Å
Tl ×1 at 0.0080 0.9963 0.9853; neighbours 5 O at 2.59–2.94 Å
Mo ×1 at 0.8416 0.5752 0.6644; neighbours 5 O at 1.81–2.13 Å, 1 Mo at 2.85 Å
Mo ×1 at 0.1607 0.3778 0.3259; neighbours 4 O at 1.75–1.96 Å, 1 Mo at 2.85 Å
O ×1 at 0.4882 0.6888 0.8129; neighbours 1 Mo at 1.91 Å, 4 Tl at 2.52–2.71 Å
O ×1 at 0.1170 0.6374 0.2154; neighbours 1 Mo at 1.75 Å, 4 Tl at 2.80–3.13 Å
O ×1 at 0.9801 0.5923 0.8459; neighbours 1 Mo at 1.87 Å, 3 Tl at 2.42–2.81 Å
O ×1 at 0.9576 0.2408 0.2832; neighbours 1 Mo at 1.81 Å, 1 Mg at 2.04 Å, 2 Tl at 2.75–3.11 Å
O ×1 at 0.8253 0.2792 0.6272; neighbours 1 Mo at 1.88 Å, 1 Mg at 2.10 Å, 2 Tl at 2.57–2.64 Å
O ×1 at 0.5167 0.1314 0.2619; neighbours 1 Mo at 1.86 Å, 1 Mg at 2.03 Å, 2 Tl at 2.72–2.94 Å
O ×1 at 0.2591 0.4098 0.5349; neighbours 2 Mo at 1.96–2.13 Å, 1 Mg at 2.12 Å, 2 Tl at 2.72–3.04 Å
O ×1 at 0.7557 0.8629 0.5673; neighbours 1 Mo at 1.81 Å, 1 Mg at 2.00 Å, 2 Tl at 2.88 Å
Volume 245.9 Å³ per formula unit, formation energy -23.00 eV per formula unit

---

ZnCoF6
Space group R-3 (No. 148), 24 atoms in the conventional cell
Cell: a = 4.842 Å, c = 13.052 Å
Zn ×3 at 0.6667 0.3333 0.8333; neighbours 6 F at 2.02 Å
Co ×3 at 0.3333 0.6667 0.6667; neighbours 6 F at 1.77 Å
F ×18 at 0.6259 0.6530 0.7449; neighbours 1 Co at 1.77 Å, 1 Zn at 2.02 Å
Volume 88.3 Å³ per formula unit, formation energy -15.80 eV per formula unit